Reactions of solids, 0 K (computed, machine-learned potential)

KCl + 2 EuCl2 = KEu2Cl5
Formation energies (kcal/mol): KCl −104.4; EuCl2 −197.3; KEu2Cl5 −501.3.
ΔE = 1×(−501.3) − 1×(−104.4) − 2×(−197.3) ≈ −2 ± 1.3 kcal/mol

2 B2O3 + K2O = K2B4O7
Formation energies (kcal/mol): B2O3 −309; K2O −84; K2B4O7 −806.
ΔE = 1×(−806) − 2×(−309) − 1×(−84) = −104 ± 5 kcal/mol

Sr3N2 + GaN = Sr3GaN3
Formation energies (kcal/mol): Sr3N2 −68; GaN −32; Sr3GaN3 −120.
ΔE = 1×(−120) − 1×(−68) − 1×(−32) = −20 ± 6 kcal/mol


6 KCl + Nd2S3 ⟶ 3 K2S + 2 NdCl3   150 ± 9 kcal/mol
3 MgS + 2 ScCl3 ⟶ 3 MgCl2 + Sc2S3   -21 ± 7 kcal/mol


Median bond lengths in relaxed crystals

| bond | neighbours | average length, median (Å) | average length, middle 80% (Å) | crystals | example |
| --- | --- | --- | --- | --- | --- |
| K–Cl | 6 | 2.92 | 2.89–3.13 | 90 | Rb2KAlCl6 |
| K–Cl | 7 | 3.23 | 3.15–3.25 | 14 | KZnHCl3 |
| K–Cl | 8 | 3.23 | 3.17–3.32 | 37 | K3IrCl6 |
| K–Cl | 9 | 3.33 | 3.25–3.42 | 13 | K2MgCl4 |
| K–Cl | 10 | 3.38 | 3.31–3.45 | 15 | KNb8Cl20 |
| K–Cl | 12 | 3.67 | 3.46–3.89 | 202 | K2SmAuCl6 |


Reactions of solids, 0 K

3 KCl + AlI3 → 3 KI + AlCl3
Formation energies (kcal/mol): KCl -104.4; AlI3 -72.4; KI -78.6; AlCl3 -169.9.
ΔE = 3×(-78.6) + 1×(-169.9) − 3×(-104.4) − 1×(-72.4) ≈ -20 ± 1.7 kcal/mol

3 MgS + Gd2Se3 → 3 MgSe + Gd2S3
Formation energies (kcal/mol): MgS -80.5; Gd2Se3 -249.6; MgSe -70.2; Gd2S3 -276.1.
ΔE = 3×(-70.2) + 1×(-276.1) − 3×(-80.5) − 1×(-249.6) ≈ 4 ± 8 kcal/mol

2 ZnF2 + HfCl4 → 2 ZnCl2 + HfF4
Formation energies (kcal/mol): ZnF2 -184.6; HfCl4 -239.8; ZnCl2 -100.4; HfF4 -463.9.
ΔE = 2×(-100.4) + 1×(-463.9) − 2×(-184.6) − 1×(-239.8) ≈ -56 ± 1.8 kcal/mol


Crystal structures of KCaCl3 (±7 meV/atom)

1) Pm-3m, 150.4 Å³ per formula unit, relative energy 64 meV/atom; a = 5.317 Å
   K (0.000, 0.000, 0.000): 12 Cl at 3.76 Å
   Ca (0.500, 0.500, 0.500): 6 Cl at 2.66 Å
   Cl (0.000, 0.500, 0.500): 2 Ca at 2.66 Å, 4 K at 3.76 Å

2) Cm, 152.7 Å³ per formula unit, relative energy 59 meV/atom; a = 7.546 Å, b = 7.548 Å, c = 5.364 Å, β = 90.3 °
   K (0.501, 0.500, 0.920): 8 Cl at 3.32–3.83 Å
   Ca (0.999, 0.500, 0.520): 6 Cl at 2.66–2.71 Å
   Cl (0.249, 0.251, 0.550): 2 Ca at 2.67 Å, 2 K at 3.32 Å
   Cl (0.999, 0.500, 0.025): 2 Ca at 2.66–2.71 Å, 4 K at 3.80–3.83 Å

3) R-3, 151.0 Å³ per formula unit, relative energy 21 meV/atom; a = 7.193 Å, c = 20.213 Å
   K (0.667, 0.333, 0.192): 6 Cl at 3.04–3.17 Å
   Ca (0.333, 0.667, 0.325): 6 Cl at 2.72–2.76 Å
   Cl (0.984, 0.611, 0.077): 2 Ca at 2.72–2.76 Å, 2 K at 3.04–3.17 Å

4) Pnma, 139.5 Å³ per formula unit, relative energy 0 meV/atom; a = 7.538 Å, b = 10.333 Å, c = 7.162 Å
   K (0.928, 0.250, 0.524): 8 Cl at 3.09–3.64 Å
   Ca (0.500, 0.000, 0.500): 6 Cl at 2.71 Å
   Cl (0.699, 0.055, 0.806): 2 Ca at 2.72 Å, 3 K at 3.12–3.64 Å
   Cl (0.033, 0.250, 0.108): 2 Ca at 2.71 Å, 2 K at 3.09–3.12 Å


Reactions of solids, 0 K

6 KCl + Gd2O3 ⟶ 3 K2O + 2 GdCl3
Formation energies (eV): KCl -4.53; Gd2O3 -19.06; K2O -3.63; GdCl3 -10.53.
ΔE = 3×(-3.63) + 2×(-10.53) − 6×(-4.53) − 1×(-19.06) = 14.29 ± 0.3 eV

2 AgCl + ZnTe ⟶ Ag2Te + ZnCl2
Formation energies (eV): AgCl -1.32; ZnTe -1.21; Ag2Te -0.34; ZnCl2 -4.35.
ΔE = 1×(-0.34) + 1×(-4.35) − 2×(-1.32) − 1×(-1.21) = -0.84 ± 0.18 eV

2 CdBr2 + HfI4 ⟶ 2 CdI2 + HfBr4
Formation energies (eV): CdBr2 -3.164; HfI4 -5.143; CdI2 -2.130; HfBr4 -7.345.
ΔE = 2×(-2.130) + 1×(-7.345) − 2×(-3.164) − 1×(-5.143) ≈ -0.13 ± 0.08 eV

Cs2O + SrS ⟶ Cs2S + SrO
Formation energies (eV): Cs2O -3.52; SrS -4.97; Cs2S -3.74; SrO -6.15.
ΔE = 1×(-3.74) + 1×(-6.15) − 1×(-3.52) − 1×(-4.97) = -1.40 ± 0.11 eV


3 KCl + LuBr3 = 3 KBr + LuCl3   -8 ± 1.7 kcal/mol
3 CaI2 + 2 NdBr3 = 3 CaBr2 + 2 NdI3   22 ± 3 kcal/mol
2 ScI3 + La2Se3 = Sc2Se3 + 2 LaI3   -44 ± 9 kcal/mol
2 CaBr2 + HfF4 = 2 CaF2 + HfBr4   26 ± 1.8 kcal/mol
Ag2O + CaBr2 = 2 AgBr + CaO   -28 ± 2 kcal/mol
4 RbBr + HfF4 = 4 RbF + HfBr4   133 ± 2 kcal/mol


Relaxed crystal structures (±3 kJ/mol per atom)

K2NdCl5
Space group Pnma (No. 62), 32 atoms in the conventional cell
Cell: a = 12.559 Å, b = 8.651 Å, c = 7.876 Å
K ×8 at 0.6719 0.4950 0.0502; neighbours 9 Cl at 3.11–3.88 Å
Nd ×4 at 0.9941 0.7500 0.0768; neighbours 7 Cl at 2.74–2.83 Å
Cl ×4 at 0.7068 0.7500 0.3332; neighbours 1 Nd at 2.76 Å, 4 K at 3.12–3.17 Å
Cl ×4 at 0.8194 0.7500 0.8684; neighbours 1 Nd at 2.74 Å, 4 K at 3.22–3.28 Å
Cl ×4 at 0.9929 0.7500 0.4280; neighbours 1 Nd at 2.77 Å, 4 K at 3.11–3.15 Å
Cl ×8 at 0.9208 0.0438 0.1662; neighbours 2 Nd at 2.79–2.83 Å, 3 K at 3.27–3.88 Å
Volume 213.9 Å³ per formula unit, formation energy -1947 kJ/mol

---

KNdCl4O4
Space group P2_1 (No. 4), 20 atoms in the conventional cell
Cell: a = 7.592 Å, b = 6.599 Å, c = 8.560 Å, β = 93.03 °
K ×2 at 0.7611 0.0012 0.8793; neighbours 5 O at 2.64–3.21 Å, 6 Cl at 3.03–3.95 Å
Nd ×2 at 0.2458 0.9999 0.4648; neighbours 2 O at 2.28 Å, 8 Cl at 2.85–3.47 Å
Cl ×2 at 0.8754 0.7895 0.2868; neighbours 1 O at 1.66 Å, 2 Nd at 3.04–3.42 Å, 2 K at 3.70–3.81 Å
Cl ×2 at 0.5948 0.2131 0.2770; neighbours 1 O at 1.66 Å, 2 Nd at 3.11–3.47 Å, 2 K at 3.51–3.95 Å
Cl ×2 at 0.0116 0.7825 0.6607; neighbours 2 Nd at 2.87–2.89 Å, 1 K at 3.10 Å
Cl ×2 at 0.5072 0.2210 0.6535; neighbours 2 Nd at 2.85–2.89 Å, 1 K at 3.03 Å
O ×2 at 0.8785 0.5497 0.9778; neighbours 1 O at 1.20 Å, 2 K at 2.95–3.21 Å
O ×2 at 0.7476 0.4527 0.9988; neighbours 1 O at 1.20 Å, 1 K at 3.15 Å
O ×2 at 0.0947 0.7917 0.2922; neighbours 1 Cl at 1.66 Å, 1 Nd at 2.28 Å, 1 K at 2.68 Å
O ×2 at 0.3770 0.1986 0.2866; neighbours 1 Cl at 1.66 Å, 1 Nd at 2.28 Å, 1 K at 2.64 Å
Volume 214.1 Å³ per formula unit, formation energy -1334 kJ/mol

---

KNiCl3
Space group P6_3cm (No. 185), 30 atoms in the conventional cell
Cell: a = 11.630 Å, c = 5.921 Å
K ×6 at 0.3355 0.0000 0.8284; neighbours 11 Cl at 3.15–3.89 Å
Ni ×2 at 0.0000 0.0000 0.4895; neighbours 6 Cl at 2.39–2.41 Å
Ni ×4 at 0.6667 0.3333 0.6414; neighbours 6 Cl at 2.39 Å
Cl ×12 at 0.6682 0.1722 0.8933; neighbours 2 Ni at 2.39 Å, 4 K at 3.25–3.89 Å
Cl ×6 at 0.0000 0.8380 0.7367; neighbours 2 Ni at 2.39–2.41 Å, 3 K at 3.15–3.42 Å
Volume 115.6 Å³ per formula unit, formation energy -756 kJ/mol
Same arrangement of atoms: RbVI3

---

KClO4
Space group Pnma (No. 62), 24 atoms in the conventional cell
Cell: a = 8.691 Å, b = 5.575 Å, c = 7.153 Å
K ×4 at 0.6801 0.7500 0.1601; neighbours 12 O at 2.79–3.43 Å, 6 Cl at 3.51–3.89 Å
Cl ×4 at 0.5705 0.7500 0.6879; neighbours 4 O at 1.43 Å, 6 K at 3.51–3.89 Å
O ×4 at 0.4263 0.7500 0.5912; neighbours 1 Cl at 1.43 Å, 3 K at 2.79–3.43 Å
O ×8 at 0.4188 0.0396 0.1947; neighbours 1 Cl at 1.45 Å, 3 K at 2.80–2.92 Å
O ×4 at 0.1963 0.7500 0.9428; neighbours 1 Cl at 1.44 Å, 3 K at 2.84–3.08 Å
Volume 86.6 Å³ per formula unit, formation energy -448 kJ/mol

---

K3ClO
Space group Pnma (No. 62), 20 atoms in the conventional cell
Cell: a = 7.295 Å, b = 10.147 Å, c = 7.107 Å
K ×4 at 0.9734 0.7500 0.5778; neighbours 2 O at 2.60 Å, 2 Cl at 3.14–3.17 Å
K ×8 at 0.2913 0.5412 0.2930; neighbours 2 O at 2.61 Å, 3 Cl at 3.15–3.54 Å
Cl ×4 at 0.9523 0.2500 0.9872; neighbours 8 K at 3.14–3.54 Å
O ×4 at 0.0000 0.5000 0.5000; neighbours 6 K at 2.60 Å
Volume 131.5 Å³ per formula unit, formation energy -777 kJ/mol

---

K3ClO
Space group Amm2 (No. 38), 20 atoms in the conventional cell
Cell: a = 5.211 Å, b = 10.019 Å, c = 10.019 Å
K ×2 at 0.5000 0.0000 0.6810; neighbours 2 O at 2.59 Å, 2 Cl at 3.21 Å
K ×4 at 0.5000 0.1859 0.9927; neighbours 2 O at 2.58 Å, 2 Cl at 3.20 Å
K ×4 at 0.0000 0.2493 0.7421; neighbours 2 O at 2.61 Å, 4 Cl at 3.50–3.58 Å
K ×2 at 0.5000 0.5000 0.8094; neighbours 2 O at 2.58 Å, 2 Cl at 3.20 Å
Cl ×2 at 0.0000 0.0000 0.9873; neighbours 8 K at 3.20–3.58 Å
Cl ×2 at 0.0000 0.5000 0.9945; neighbours 8 K at 3.20–3.56 Å
O ×4 at 0.5000 0.2491 0.2426; neighbours 6 K at 2.58–2.61 Å
Volume 130.8 Å³ per formula unit, formation energy -775 kJ/mol